Relaxed crystal structures (computed, from a machine-learned potential, ±1.5 kcal/mol per atom)

RbAc3
Space group P6_3/mmc (No. 194), 8 atoms in the conventional cell
Cell: a = 8.258 Å, c = 6.530 Å
Rb ×2 at 0.6667 0.3333 0.2500; neighbours 12 Ac at 4.10–4.13 Å
Ac ×6 at 0.3192 0.1596 0.7500; neighbours 8 Ac at 3.95–4.30 Å, 4 Rb at 4.10–4.13 Å
Volume 192.9 Å³ per formula unit, formation energy 35 kcal/mol

Ac2S3
Space group I-42d (No. 122), 80 atoms in the conventional cell
Cell: a = 8.978 Å, c = 26.815 Å
Ac ×16 at 0.3590 0.2407 0.4614; neighbours 8 S at 2.96–3.39 Å
Ac ×8 at 0.0000 0.5000 0.4149; neighbours 8 S at 2.98–3.19 Å
Ac ×8 at 0.2500 0.8795 0.3750; neighbours 8 S at 3.00–3.24 Å
S ×16 at 0.6751 0.4281 0.4329; neighbours 6 Ac at 3.00–3.39 Å
S ×16 at 0.0735 0.1819 0.3948; neighbours 5 Ac at 2.96–3.19 Å
S ×16 at 0.1652 0.9180 0.2664; neighbours 5 Ac at 2.97–3.19 Å
Volume 135.1 Å³ per formula unit, formation energy -287 kcal/mol

AcSc3
Space group P6_3/mmc (No. 194), 8 atoms in the conventional cell
Cell: a = 7.013 Å, c = 5.488 Å
Ac ×2 at 0.6667 0.3333 0.2500; neighbours 12 Sc at 3.48–3.51 Å, 6 Ac at 4.89 Å
Sc ×6 at 0.3144 0.1572 0.7500; neighbours 8 Sc at 3.31–3.71 Å, 4 Ac at 3.48–3.51 Å
Volume 116.9 Å³ per formula unit, formation energy 11 kcal/mol

Ac3Si
Space group P6_3/mmc (No. 194), 8 atoms in the conventional cell
Cell: a = 7.412 Å, c = 5.579 Å
Ac ×6 at 0.3580 0.1790 0.7500; neighbours 4 Si at 3.42–3.71 Å, 12 Ac at 3.43–4.98 Å
Si ×2 at 0.6667 0.3333 0.2500; neighbours 12 Ac at 3.42–3.71 Å
Volume 132.7 Å³ per formula unit, formation energy -4 kcal/mol

AcSi3
Space group P6_3/mmc (No. 194), 8 atoms in the conventional cell
Cell: a = 6.430 Å, c = 4.655 Å
Ac ×2 at 0.3333 0.6667 0.7500; neighbours 12 Si at 3.24 Å, 8 Ac at 4.38–4.65 Å
Si ×6 at 0.1290 0.2580 0.2500; neighbours 2 Si at 2.49 Å, 4 Ac at 3.24 Å
Volume 83.3 Å³ per formula unit, formation energy -28 kcal/mol

Ac2ZnSi
Space group Fm-3m (No. 225), 16 atoms in the conventional cell
Cell: a = 7.667 Å
Ac ×8 at 0.2500 0.7500 0.7500; neighbours 4 Si at 3.32 Å, 4 Zn at 3.32 Å, 6 Ac at 3.83 Å
Zn ×4 at 0.5000 0.5000 0.5000; neighbours 8 Ac at 3.32 Å
Si ×4 at 0.0000 0.0000 0.0000; neighbours 8 Ac at 3.32 Å
Volume 112.7 Å³ per formula unit, formation energy -30 kcal/mol